Crystal structures (computed, ±0.05 eV/atom)

### Mo4H12N2O15
Space group P-1 (No. 2), 66 atoms in the conventional cell
Cell: a = 7.771 Å, b = 10.008 Å, c = 10.573 Å, α = 113.73 °, β = 100.51 °, γ = 105.12 °
Mo ×2; neighbours 6 O at 1.70–2.33 Å
Mo ×2; neighbours 6 O at 1.71–2.29 Å
Mo ×2; neighbours 6 O at 1.70–2.48 Å
Mo ×2; neighbours 6 O at 1.70–2.31 Å
H ×2; neighbours 1 O at 0.97 Å
H ×2; neighbours 1 O at 0.97 Å
H ×2; neighbours 1 O at 0.97 Å
H ×2; neighbours 1 O at 0.98 Å
H ×2; neighbours 1 N at 1.04 Å
H ×2; neighbours 1 N at 1.02 Å
H ×2; neighbours 1 N at 1.03 Å
H ×2; neighbours 1 N at 1.02 Å
H ×2; neighbours 1 N at 1.03 Å
H ×2; neighbours 1 N at 1.03 Å
H ×2; neighbours 1 N at 1.02 Å
H ×2; neighbours 1 N at 1.02 Å
N ×2; neighbours 4 H at 1.02 Å
N ×2; neighbours 4 H at 1.02 Å
O ×2; neighbours 5 Mo at 2.17–2.48 Å
O ×2; neighbours 3 Mo at 1.95–2.29 Å
O ×2; neighbours 2 Mo at 1.89–1.94 Å
O ×2; neighbours 2 Mo at 1.89–1.93 Å
O ×2; neighbours 3 Mo at 1.93–2.29 Å
O ×2; neighbours 1 Mo at 1.70 Å
O ×2; neighbours 2 Mo at 1.74–2.29 Å
O ×2; neighbours 1 Mo at 1.71 Å
O ×2; neighbours 1 Mo at 1.71 Å
O ×2; neighbours 1 Mo at 1.70 Å
O ×2; neighbours 1 Mo at 1.70 Å
O ×2; neighbours 1 Mo at 1.71 Å
O ×2; neighbours 1 Mo at 1.70 Å
O ×2; neighbours 2 H at 0.97 Å
O ×2; neighbours 2 H at 0.97 Å
Volume 343.6 Å³ per formula unit, formation energy -1.369 eV/atom

---

### Rh2O3
Space group C2/c (No. 15), 20 atoms in the conventional cell
Cell: a = 9.712 Å, b = 4.005 Å, c = 5.987 Å, β = 108.02 °
Rh ×8; neighbours 6 O at 2.01–2.09 Å
O ×8; neighbours 4 Rh at 2.01–2.05 Å
O ×4; neighbours 4 Rh at 2.08 Å
Volume 55.4 Å³ per formula unit, formation energy -0.631 eV/atom

---

### CsKMg14O15
Space group Pmm2 (No. 25), 31 atoms in the conventional cell
Cell: a = 4.149 Å, b = 8.421 Å, c = 9.794 Å
Cs ×1; neighbours 11 O at 2.55–3.83 Å
K ×1; neighbours 10 O at 2.36–3.35 Å
Mg ×1; neighbours 5 O at 1.92–2.09 Å
Mg ×1; neighbours 6 O at 1.99–2.08 Å
Mg ×2; neighbours 5 O at 2.14–2.18 Å
Mg ×2; neighbours 5 O at 2.09–2.23 Å
Mg ×1; neighbours 6 O at 1.99–2.33 Å
Mg ×1; neighbours 3 O at 1.91–2.04 Å
Mg ×1; neighbours 5 O at 2.07–2.09 Å
Mg ×1; neighbours 6 O at 1.98–2.38 Å
Mg ×2; neighbours 4 O at 1.89–2.18 Å
Mg ×2; neighbours 5 O at 1.99–2.16 Å
O ×1; neighbours 5 Mg at 1.89–2.08 Å, 1 K at 3.28 Å
O ×1; neighbours 5 Mg at 2.05–2.15 Å, 1 K at 2.39 Å
O ×1; neighbours 5 Mg at 1.92–2.12 Å, 1 Cs at 3.71 Å
O ×2; neighbours 5 Mg at 2.04–2.33 Å, 2 Cs at 3.04 Å
O ×2; neighbours 5 Mg at 2.09–2.25 Å, 2 K at 3.35 Å
O ×1; neighbours 3 Mg at 1.99–2.16 Å, 2 K at 2.36 Å
O ×1; neighbours 6 Mg at 1.91–2.38 Å
O ×1; neighbours 6 Mg at 2.08–2.18 Å
O ×1; neighbours 3 Mg at 1.98–2.09 Å, 2 Cs at 2.58 Å
O ×2; neighbours 4 Mg at 1.91–2.16 Å, 1 K at 2.57 Å, 1 Cs at 3.83 Å
O ×2; neighbours 4 Mg at 1.99–2.09 Å, 1 Cs at 2.55 Å
Volume 342.2 Å³ per formula unit, formation energy -2.605 eV/atom

---

### Pt2Sb2O7
Space group Cc (No. 9), 44 atoms in the conventional cell
Cell: a = 10.368 Å, b = 9.950 Å, c = 7.299 Å, β = 133.29 °
Sb ×4; neighbours 4 O at 1.97–2.27 Å
Sb ×4; neighbours 5 O at 2.09–2.36 Å
Pt ×4; neighbours 6 O at 1.97–2.09 Å
Pt ×4; neighbours 6 O at 1.96–2.02 Å
O ×4; neighbours 3 Sb at 1.97–2.25 Å
O ×4; neighbours 2 Pt at 1.99 Å, 1 Sb at 2.27 Å
O ×4; neighbours 2 Pt at 1.97–2.00 Å, 1 Sb at 2.09 Å
O ×4; neighbours 2 Pt at 2.02–2.09 Å, 1 Sb at 2.36 Å
O ×4; neighbours 2 Pt at 2.02 Å, 1 Sb at 2.14 Å
O ×4; neighbours 2 Pt at 1.96 Å, 1 Sb at 2.25 Å
O ×4; neighbours 2 Pt at 2.00 Å, 1 Sb at 2.18 Å
Volume 137.0 Å³ per formula unit, formation energy -0.933 eV/atom

---

### Rb2HgRuF6
Space group I4/mmm (No. 139), 20 atoms in the conventional cell
Cell: a = 6.695 Å, c = 9.352 Å
Rb ×4; neighbours 12 F at 3.36–3.38 Å
Hg ×2
Ru ×2; neighbours 6 F at 1.88–1.93 Å
F ×4; neighbours 1 Ru at 1.88 Å, 4 Rb at 3.38 Å
F ×8; neighbours 1 Ru at 1.93 Å, 4 Rb at 3.36 Å
Volume 209.6 Å³ per formula unit, formation energy -2.056 eV/atom

---

### Th2P2S
Space group P4/mmm (No. 123), 5 atoms in the conventional cell
Cell: a = 3.529 Å, c = 12.709 Å
Th ×2; neighbours 1 S at 2.60 Å, 1 P at 2.78 Å
P ×2; neighbours 1 P at 1.95 Å, 1 Th at 2.78 Å
S ×1; neighbours 2 Th at 2.60 Å
Volume 158.3 Å³ per formula unit, formation energy 0.121 eV/atom

---

### CuLuMo2O8
Space group C2/c (No. 15), 48 atoms in the conventional cell
Cell: a = 9.688 Å, b = 11.117 Å, c = 5.034 Å, β = 93.98 °
Lu ×4; neighbours 8 O at 2.18–2.48 Å
Cu ×4; neighbours 6 O at 2.08–2.20 Å
Mo ×8; neighbours 6 O at 1.76–2.23 Å
O ×8; neighbours 1 Mo at 1.78 Å, 1 Cu at 2.20 Å, 1 Lu at 2.21 Å
O ×8; neighbours 2 Mo at 1.97–2.23 Å, 2 Lu at 2.18–2.48 Å
O ×8; neighbours 1 Mo at 1.76 Å, 1 Cu at 2.11 Å, 1 Lu at 2.44 Å
O ×8; neighbours 2 Mo at 1.86–2.11 Å, 1 Cu at 2.08 Å
Volume 135.2 Å³ per formula unit, formation energy -2.271 eV/atom

---

### Sr28In11
Space group Imm2 (No. 44), 78 atoms in the conventional cell
Cell: a = 5.781 Å, b = 66.464 Å, c = 8.196 Å
Sr ×4; neighbours 3 In at 3.36–3.89 Å, 10 Sr at 3.90–4.47 Å
Sr ×4; neighbours 3 In at 3.39–3.42 Å, 8 Sr at 3.85–4.57 Å
Sr ×4; neighbours 4 In at 3.41–3.79 Å, 10 Sr at 3.85–4.76 Å
Sr ×4; neighbours 4 In at 3.37–3.66 Å, 9 Sr at 3.82–4.79 Å
Sr ×4; neighbours 4 In at 3.41–4.15 Å, 10 Sr at 3.83–4.54 Å
Sr ×4; neighbours 3 In at 3.36–3.75 Å, 10 Sr at 3.91–4.54 Å
Sr ×4; neighbours 3 In at 3.44–3.58 Å, 10 Sr at 3.80–4.76 Å
Sr ×4; neighbours 4 In at 3.39–3.63 Å, 9 Sr at 3.86–4.61 Å
Sr ×4; neighbours 3 In at 3.39–3.48 Å, 8 Sr at 3.84–4.53 Å
Sr ×4; neighbours 4 In at 3.33–3.67 Å, 8 Sr at 3.80–4.19 Å
Sr ×4; neighbours 3 In at 3.43 Å, 8 Sr at 3.83–4.61 Å
Sr ×4; neighbours 3 In at 3.47–3.51 Å, 10 Sr at 3.82–4.79 Å
Sr ×2; neighbours 4 In at 3.32–3.67 Å, 8 Sr at 3.82–4.13 Å
Sr ×2; neighbours 5 In at 3.36–4.17 Å, 10 Sr at 3.87–4.25 Å
Sr ×4; neighbours 3 In at 3.38–3.65 Å, 10 Sr at 3.82–4.53 Å
In ×4; neighbours 8 Sr at 3.43–3.59 Å
In ×2; neighbours 9 Sr at 3.36–3.67 Å
In ×4; neighbours 8 Sr at 3.38–3.79 Å
In ×4; neighbours 9 Sr at 3.33–3.89 Å
In ×4; neighbours 9 Sr at 3.36–3.75 Å
In ×4; neighbours 10 Sr at 3.32–4.17 Å
Volume 1574.7 Å³ per formula unit, formation energy -0.323 eV/atom